Median bond lengths in relaxed crystals (computed)

bond	neighbours	average length, median (Å)	average length, middle 80% (Å)	crystals	example
As–Cl	3	2.18	2.18–2.32	7	TaAsPCl13
Sb–Cl	3	2.36	2.35–2.40	8	C4SbS2Cl3O2
Bi–Cl	3	3.28	2.43–3.34	8	Bi6Cl7


Mixtures of solids and their lowest-energy products at 0 K

AsCl3 + AgCl: no products of lower energy found
SnCl2 + SbCl3: no products of lower energy found
CaF2 + TiF4 ⟶ CaTiF6   -10 ± 1.3 kcal/mol
Cr2S3 + SnS: no products of lower energy found


AsCl3 + GaCl3: no products of lower energy found

3 MoTe2 + 4 Dy → 3 Mo + 2 Dy2Te3
Formation energies (eV): MoTe2 -1.023; Dy 0.000; Mo 0.000; Dy2Te3 -8.265.
ΔE = 3×(0.000) + 2×(-8.265) − 3×(-1.023) − 4×(0.000) ≈ -13.46 ± 0.5 eV